# Crystal structures (computed, machine-learned potential, ±0.07 eV/atom)

### PuSi2
Space group I4_1/amd (No. 141), 12 atoms in the conventional cell
Cell: a = 3.977 Å, c = 13.961 Å
Pu ×4; neighbours 12 Si at 3.04–3.07 Å, 8 Pu at 3.98–4.02 Å
Si ×8; neighbours 3 Si at 2.31 Å, 6 Pu at 3.04–3.07 Å
Volume 55.2 Å³ per formula unit, formation energy -0.585 eV/atom

### Pu2Tc3Si4
Space group P2_1/c (No. 14), 18 atoms in the conventional cell
Cell: a = 6.813 Å, b = 8.020 Å, c = 5.577 Å, β = 103.61 °
Pu ×4; neighbours 8 Si at 2.88–3.09 Å, 8 Tc at 2.96–3.88 Å, 4 Pu at 3.41–4.12 Å
Si ×4; neighbours 4 Tc at 2.45–2.50 Å, 4 Pu at 2.98–3.09 Å
Si ×4; neighbours 4 Tc at 2.41–2.61 Å, 4 Pu at 2.88–3.01 Å
Tc ×2; neighbours 6 Si at 2.50–2.61 Å, 2 Tc at 3.03 Å, 6 Pu at 3.26–3.88 Å
Tc ×4; neighbours 5 Si at 2.41–2.52 Å, 3 Tc at 2.87–3.03 Å, 5 Pu at 2.96–3.65 Å
Volume 148.1 Å³ per formula unit, formation energy -0.648 eV/atom

### PuSn2
Space group I4_1/amd (No. 141), 24 atoms in the conventional cell
Cell: a = 4.527 Å, c = 29.276 Å
Pu ×8; neighbours 10 Sn at 3.15–3.39 Å, 7 Pu at 3.69–4.53 Å
Sn ×8; neighbours 4 Pu at 3.15–3.17 Å, 8 Sn at 3.20–3.45 Å
Sn ×8; neighbours 6 Sn at 3.12–3.45 Å, 6 Pu at 3.22–3.39 Å
Volume 75.0 Å³ per formula unit, formation energy -0.590 eV/atom

### Pu2Sn3
Space group I4_1/amd (No. 141), 40 atoms in the conventional cell
Cell: a = 7.123 Å, c = 21.182 Å
Pu ×16; neighbours 4 Pu at 3.15–3.97 Å, 8 Sn at 3.17–3.58 Å
Sn ×16; neighbours 5 Sn at 3.08–3.14 Å, 5 Pu at 3.24–3.57 Å
Sn ×8; neighbours 4 Sn at 3.09 Å, 6 Pu at 3.17–3.58 Å
Volume 134.4 Å³ per formula unit, formation energy -0.291 eV/atom